Lowest-energy products of mixtures of solids, 0 K (computed)

ZrF4 + Sn: no products of lower energy found
Ge3N4 + LuN: no products of lower energy found